Relaxed crystal structures (computed, ±0.05 eV/atom)

Ce4MnSe6O
Space group P6_3mc (No. 186), 24 atoms in the conventional cell
Cell: a = 9.620 Å, c = 6.995 Å
Ce ×2 at 0.3333 0.6667 0.2097; neighbours 1 O at 2.35 Å, 9 Se at 2.94–3.66 Å
Ce ×6 at 0.7999 0.2001 0.1613; neighbours 1 O at 2.36 Å, 7 Se at 3.01–3.26 Å
Mn ×2 at 0.0000 0.0000 0.4919; neighbours 6 Se at 2.66–2.84 Å
Se ×6 at 0.8727 0.7454 0.7615; neighbours 2 Mn at 2.66–2.84 Å, 4 Ce at 3.01–3.45 Å
Se ×6 at 0.4705 0.9409 0.9457; neighbours 6 Ce at 2.94–3.66 Å
O ×2 at 0.3333 0.6667 0.5457; neighbours 4 Ce at 2.35 Å
Volume 280.3 Å³ per formula unit, formation energy -2.286 eV/atom

Ce2Mn2Se2O3
Space group I4/mmm (No. 139), 18 atoms in the conventional cell
Cell: a = 4.095 Å, c = 18.597 Å
Ce ×4 at 0.0000 0.0000 0.3129; neighbours 4 O at 2.36 Å, 5 Se at 3.30–3.92 Å
Mn ×4 at 0.5000 0.0000 0.5000; neighbours 2 O at 2.05 Å, 4 Se at 2.79 Å
Se ×4 at 0.5000 0.5000 0.3981; neighbours 4 Mn at 2.79 Å, 5 Ce at 3.30–3.92 Å
O ×4 at 0.5000 0.0000 0.2500; neighbours 4 Ce at 2.36 Å
O ×2 at 0.5000 0.5000 0.0000; neighbours 4 Mn at 2.05 Å
Volume 156.0 Å³ per formula unit, formation energy -2.559 eV/atom

Sr2CeMn3O9
Space group C2/m (No. 12), 60 atoms in the conventional cell
Cell: a = 9.348 Å, b = 5.390 Å, c = 13.234 Å, β = 90.63 °
Sr ×4 at 0.1649 0.0000 0.5820; neighbours 12 O at 2.50–3.03 Å
Sr ×4 at 0.3321 0.5000 0.9171; neighbours 12 O at 2.51–2.95 Å
Ce ×4 at 0.0064 0.5000 0.2498; neighbours 12 O at 2.43–2.91 Å
Mn ×4 at 0.1669 0.0000 0.3342; neighbours 6 O at 1.90–1.93 Å
Mn ×2 at 0.5000 0.0000 0.0000; neighbours 6 O at 1.91–1.94 Å
Mn ×2 at 0.5000 0.0000 0.5000; neighbours 6 O at 1.93 Å
Mn ×4 at 0.1664 0.0000 0.8339; neighbours 6 O at 1.90–1.93 Å
O ×8 at 0.0970 0.7464 0.4206; neighbours 2 Mn at 1.90–1.93 Å, 3 Sr at 2.59–2.80 Å, 1 Ce at 2.75 Å
O ×8 at 0.2682 0.2460 0.7569; neighbours 2 Mn at 1.93 Å, 2 Ce at 2.49–2.91 Å, 2 Sr at 2.59–2.83 Å
O ×8 at 0.4326 0.7562 0.0958; neighbours 2 Mn at 1.91–1.94 Å, 1 Ce at 2.52 Å, 3 Sr at 2.60–2.89 Å
O ×4 at 0.3524 0.0000 0.3967; neighbours 2 Mn at 1.91–1.93 Å, 1 Ce at 2.43 Å, 3 Sr at 2.71–3.03 Å
O ×4 at 0.0136 0.0000 0.7363; neighbours 2 Mn at 1.92 Å, 2 Sr at 2.50–2.95 Å, 2 Ce at 2.71 Å
O ×4 at 0.1790 0.5000 0.0717; neighbours 2 Mn at 1.90 Å, 3 Sr at 2.51–2.70 Å, 1 Ce at 2.87 Å
Volume 166.7 Å³ per formula unit, formation energy -2.724 eV/atom

Ce2MnPd3Si4
Space group P-4m2 (No. 115), 10 atoms in the conventional cell
Cell: a = 4.149 Å, c = 10.180 Å
Ce ×2 at 0.5000 0.0000 0.7483; neighbours 9 Si at 3.15–3.83 Å, 6 Pd at 3.27–3.30 Å, 2 Mn at 3.30 Å, 4 Ce at 4.15 Å
Mn ×1 at 0.5000 0.5000 0.0000; neighbours 4 Si at 2.51 Å, 4 Pd at 2.93 Å, 4 Ce at 3.30 Å
Si ×2 at 0.0000 0.5000 0.8615; neighbours 1 Si at 2.38 Å, 2 Mn at 2.51 Å, 2 Pd at 2.51 Å, 4 Ce at 3.15 Å
Si ×2 at 0.5000 0.0000 0.3726; neighbours 1 Si at 2.38 Å, 4 Pd at 2.45 Å, 5 Ce at 3.18–3.83 Å
Pd ×1 at 0.0000 0.0000 0.5000; neighbours 4 Si at 2.45 Å, 4 Pd at 2.93 Å, 4 Ce at 3.27 Å
Pd ×1 at 0.0000 0.0000 0.0000; neighbours 4 Si at 2.51 Å, 4 Mn at 2.93 Å, 4 Ce at 3.30 Å
Pd ×1 at 0.5000 0.5000 0.5000; neighbours 4 Si at 2.45 Å, 4 Pd at 2.93 Å, 4 Ce at 3.27 Å
Volume 175.3 Å³ per formula unit, formation energy -0.900 eV/atom

Ce6MnSb15
Space group Imm2 (No. 44), 44 atoms in the conventional cell
Cell: a = 4.259 Å, b = 19.536 Å, c = 15.074 Å
Ce ×4 at 0.0000 0.6794 0.0765; neighbours 10 Sb at 3.21–3.79 Å, 4 Ce at 4.18–4.26 Å
Ce ×4 at 0.5000 0.3662 0.7122; neighbours 9 Sb at 3.23–3.44 Å, 1 Mn at 3.36 Å, 4 Ce at 4.18–4.26 Å
Ce ×4 at 0.5000 0.6335 0.4341; neighbours 9 Sb at 3.24–3.37 Å, 4 Ce at 4.19–4.26 Å
Mn ×2 at 0.5000 0.5000 0.8527; neighbours 6 Sb at 2.64–2.88 Å, 2 Ce at 3.36 Å
Sb ×2 at 0.0000 0.5000 0.7352; neighbours 2 Mn at 2.77 Å, 2 Sb at 3.32 Å, 4 Ce at 3.39 Å
Sb ×2 at 0.0000 0.5000 0.4255; neighbours 2 Sb at 3.01 Å, 4 Ce at 3.37 Å
Sb ×4 at 0.5000 0.3817 0.9366; neighbours 1 Mn at 2.64 Å, 4 Sb at 2.97–3.21 Å, 3 Ce at 3.23–3.40 Å
Sb ×4 at 0.5000 0.6055 0.2184; neighbours 4 Sb at 3.01–3.04 Å, 3 Ce at 3.30–3.35 Å
Sb ×2 at 0.0000 0.5000 0.9808; neighbours 2 Mn at 2.88 Å, 5 Sb at 2.89–3.21 Å, 2 Ce at 3.79 Å
Sb ×2 at 0.0000 0.5000 0.1727; neighbours 5 Sb at 2.89–3.04 Å, 2 Ce at 3.79 Å
Sb ×4 at 0.0000 0.7002 0.2879; neighbours 4 Sb at 3.01 Å, 4 Ce at 3.21–3.44 Å
Sb ×4 at 0.0000 0.2952 0.8578; neighbours 4 Sb at 2.97–3.01 Å, 4 Ce at 3.33–3.36 Å
Sb ×4 at 0.5000 0.8026 0.0734; neighbours 6 Ce at 3.21–3.24 Å
Sb ×2 at 0.5000 0.5000 0.5664; neighbours 4 Sb at 3.01–3.32 Å, 4 Ce at 3.28–3.42 Å
Volume 627.1 Å³ per formula unit, formation energy -0.827 eV/atom

CeMnSi2
Space group Cmcm (No. 63), 16 atoms in the conventional cell
Cell: a = 4.083 Å, b = 17.433 Å, c = 4.003 Å
Ce ×4 at 0.5000 0.3991 0.2500; neighbours 11 Si at 3.08–3.90 Å, 4 Mn at 3.27–3.31 Å, 6 Ce at 4.00–4.08 Å
Mn ×4 at 0.5000 0.2506 0.7500; neighbours 4 Si at 2.39–2.42 Å, 4 Mn at 2.86 Å, 4 Ce at 3.27–3.31 Å
Si ×4 at 0.5000 0.1754 0.2500; neighbours 4 Mn at 2.39–2.42 Å, 1 Si at 2.44 Å, 5 Ce at 3.14–3.90 Å
Si ×4 at 0.0000 0.4644 0.7500; neighbours 3 Si at 2.36–2.44 Å, 6 Ce at 3.08–3.14 Å
Volume 71.2 Å³ per formula unit, formation energy -0.679 eV/atom